## Lowest-energy products of mixtures of solids, 0 K (computed, from a machine-learned potential)

Ac2S3 + WS2: no products of lower energy found

ScN + TmN: no products of lower energy found